Relaxed crystal structures (computed, from a machine-learned potential, ±0.03 eV/atom)

### CsSmCl3
Space group Pm-3m (No. 221), 5 atoms in the conventional cell
Cell: a = 5.619 Å
Cs ×1 at 0.0000 0.0000 0.0000; neighbours 12 Cl at 3.97 Å
Sm ×1 at 0.5000 0.5000 0.5000; neighbours 6 Cl at 2.81 Å
Cl ×3 at 0.0000 0.5000 0.5000; neighbours 2 Sm at 2.81 Å, 4 Cs at 3.97 Å
Volume 177.4 Å³ per formula unit, formation energy -2.560 eV/atom

### CsSn2Cl5
Space group I4/mcm (No. 140), 32 atoms in the conventional cell
Cell: a = 8.045 Å, c = 14.679 Å
Cs ×4 at 0.0000 0.0000 0.2500; neighbours 10 Cl at 3.52–3.67 Å
Sn ×8 at 0.1801 0.6801 0.5000; neighbours 8 Cl at 2.56–3.33 Å
Cl ×16 at 0.8360 0.3360 0.1259; neighbours 3 Sn at 2.56–3.33 Å, 2 Cs at 3.52 Å
Cl ×4 at 0.5000 0.5000 0.0000; neighbours 4 Sn at 2.95 Å, 2 Cs at 3.67 Å
Volume 237.5 Å³ per formula unit, formation energy -1.490 eV/atom

### CsSrCl3
Space group R3c (No. 161), 30 atoms in the conventional cell
Cell: a = 7.981 Å, c = 18.776 Å
Cs ×6 at 0.3333 0.6667 0.4089; neighbours 9 Cl at 3.46–3.97 Å
Sr ×6 at 0.3333 0.6667 0.6608; neighbours 6 Cl at 2.84 Å
Cl ×18 at 0.0988 0.7672 0.0785; neighbours 2 Sr at 2.84 Å, 3 Cs at 3.46–3.97 Å
Volume 172.6 Å³ per formula unit, formation energy -2.662 eV/atom

### CsSrTa6Cl18
Space group P-31c (No. 163), 52 atoms in the conventional cell
Cell: a = 9.228 Å, c = 17.207 Å
Cs ×2 at 0.3333 0.6667 0.7500; neighbours 12 Cl at 3.59–3.91 Å
Sr ×2 at 0.6667 0.3333 0.7500; neighbours 6 Cl at 2.90 Å
Ta ×12 at 0.8320 0.0262 0.5691; neighbours 5 Cl at 2.43–2.57 Å
Cl ×12 at 0.6197 0.0529 0.6558; neighbours 1 Ta at 2.57 Å, 1 Sr at 2.90 Å, 1 Cs at 3.59 Å
Cl ×12 at 0.0299 0.2265 0.6620; neighbours 2 Ta at 2.44 Å, 1 Cs at 3.91 Å
Cl ×12 at 0.2578 0.4230 0.5000; neighbours 2 Ta at 2.43 Å
Volume 634.5 Å³ per formula unit, formation energy -1.742 eV/atom